Crystal structure (calculated, ±0.7 kcal/mol per atom)

### MgMnSi4O10
Space group P4/ncc (No. 130), 64 atoms in the conventional cell, origin choice 2
Cell: a = 7.270 Å, c = 14.673 Å
Mg ×4 at 0.2500 0.7500 0.5000
Mn ×4 at 0.2500 0.2500 0.5573
Si ×16 at 0.9066 0.4882 0.6446
O ×16 at 0.9751 0.3354 0.5746
O ×16 at 0.0050 0.3121 0.3751
O ×8 at 0.4384 0.9384 0.2500
Volume 193.9 Å³ per formula unit, formation energy -1110 kcal/mol


Crystal structures (±0.03 eV per atom)

### MgZnMnSiO6
Space group Cmce (No. 64), 80 atoms in the conventional cell
Cell: a = 5.910 Å, b = 8.186 Å, c = 17.440 Å
Mg ×8 at 0.2500 0.7500 0.0000; neighbours 6 O at 2.02–2.06 Å
Mn ×8 at 0.5000 0.0139 0.0844; neighbours 6 O at 1.73–2.13 Å
Zn ×8 at 0.2500 0.8820 0.2500; neighbours 4 O at 1.92–1.98 Å
Si ×8 at 0.5000 0.1286 0.3475; neighbours 4 O at 1.62–1.65 Å
O ×8 at 0.5000 0.2245 0.0777; neighbours 1 Mn at 1.73 Å, 2 Mg at 2.02 Å
O ×8 at 0.7049 0.0000 0.0000; neighbours 2 Mn at 1.91 Å, 2 Mg at 2.06 Å
O ×8 at 0.5000 0.2539 0.4200; neighbours 1 Si at 1.63 Å, 2 Mg at 2.03 Å, 1 Mn at 2.13 Å
O ×8 at 0.5000 0.2393 0.2703; neighbours 1 Si at 1.62 Å, 2 Zn at 1.92 Å
O ×16 at 0.7706 0.0143 0.1551; neighbours 1 Si at 1.65 Å, 1 Zn at 1.98 Å, 1 Mn at 2.02 Å
Volume 105.5 Å³ per formula unit, formation energy -24.50 eV per formula unit

---

### MgSm4Mn2Ti2O12
Space group P1 (No. 1), 21 atoms in the conventional cell
Cell: a = 5.494 Å, b = 6.043 Å, c = 7.867 Å, α = 88.40 °, β = 88.18 °, γ = 87.49 °
Sm ×1 at 0.0604 0.1229 0.2969; neighbours 7 O at 2.29–2.59 Å
Sm ×1 at 0.4329 0.5794 0.2513; neighbours 9 O at 2.26–3.13 Å
Sm ×1 at 0.9830 0.9081 0.7344; neighbours 8 O at 2.34–3.05 Å
Sm ×1 at 0.5113 0.4280 0.7368; neighbours 8 O at 2.21–2.84 Å
Mg ×1 at 0.8675 0.7710 0.1377; neighbours 4 O at 1.85–1.93 Å
Ti ×1 at 0.5150 0.9968 0.5059; neighbours 6 O at 1.97–2.19 Å
Ti ×1 at 0.9762 0.4134 0.9732; neighbours 5 O at 1.83–2.13 Å
Mn ×1 at 0.9912 0.5083 0.5112; neighbours 6 O at 2.05–2.30 Å
Mn ×1 at 0.4715 0.0152 0.9918; neighbours 6 O at 2.04–2.45 Å
O ×1 at 0.8813 0.4730 0.2335; neighbours 1 Mg at 1.93 Å, 1 Ti at 2.13 Å, 1 Mn at 2.30 Å, 3 Sm at 2.34–3.13 Å
O ×1 at 0.6414 0.9514 0.2628; neighbours 1 Mg at 1.89 Å, 1 Ti at 2.04 Å, 1 Mn at 2.37 Å, 2 Sm at 2.57–2.59 Å
O ×1 at 0.1225 0.5382 0.7598; neighbours 1 Ti at 1.98 Å, 1 Mn at 2.12 Å, 2 Sm at 2.21–2.34 Å
O ×1 at 0.3743 0.0501 0.7351; neighbours 1 Ti at 1.97 Å, 1 Mn at 2.11 Å, 2 Sm at 2.35–2.44 Å
O ×1 at 0.8152 0.1838 0.5508; neighbours 1 Ti at 2.08 Å, 1 Mn at 2.23 Å, 3 Sm at 2.35–2.62 Å
O ×1 at 0.7100 0.6702 0.9417; neighbours 1 Mg at 1.92 Å, 1 Ti at 2.10 Å, 1 Mn at 2.45 Å, 3 Sm at 2.51–2.88 Å
O ×1 at 0.2015 0.8158 0.4545; neighbours 1 Ti at 2.14 Å, 1 Mn at 2.26 Å, 3 Sm at 2.32–2.54 Å
O ×1 at 0.3015 0.3233 0.0618; neighbours 1 Ti at 1.99 Å, 1 Mn at 2.12 Å, 3 Sm at 2.33–2.84 Å
O ×1 at 0.1886 0.8388 0.0889; neighbours 1 Mg at 1.85 Å, 1 Mn at 2.04 Å, 3 Sm at 2.39–3.05 Å
O ×1 at 0.3290 0.3161 0.4466; neighbours 1 Ti at 2.19 Å, 1 Mn at 2.20 Å, 3 Sm at 2.26–2.64 Å
O ×1 at 0.8012 0.1753 0.9209; neighbours 1 Ti at 1.83 Å, 1 Mn at 2.14 Å, 2 Sm at 2.38–2.60 Å
O ×1 at 0.6870 0.7022 0.5710; neighbours 1 Ti at 2.04 Å, 1 Mn at 2.05 Å, 3 Sm at 2.31–3.04 Å
Volume 260.7 Å³ per formula unit, formation energy -64.76 eV per formula unit